## Relaxed crystal structures (calculated, from a machine-learned potential, ±4 kJ/mol per atom)

### SrSeO3
Space group Pnma (No. 62), 20 atoms in the conventional cell
Cell: a = 12.419 Å, b = 5.436 Å, c = 4.437 Å
Sr ×4 at 0.8502 0.7500 0.5305
Se ×4 at 0.5786 0.7500 0.4997
O ×8 at 0.1643 0.5099 0.9644
O ×4 at 0.5549 0.7500 0.1248
Volume 74.9 Å³ per formula unit, formation energy -1048 kJ/mol

---

### SrU3Se2O18
Space group P1 (No. 1), 24 atoms in the conventional cell
Cell: a = 6.630 Å, b = 7.012 Å, c = 9.231 Å, α = 111.00 °, β = 96.52 °, γ = 90.23 °
Sr ×1 at 0.5303 0.6628 0.0007
U ×1 at 0.9602 0.3935 0.7890
U ×1 at 0.0332 0.5945 0.2151
U ×1 at 0.9939 0.9925 0.0012
Se ×1 at 0.1192 0.1766 0.4027
Se ×1 at 0.8909 0.8114 0.5995
O ×1 at 0.9330 0.6749 0.0025
O ×1 at 0.0080 0.3105 0.0026
O ×1 at 0.7204 0.0019 0.9955
O ×1 at 0.2632 0.9454 0.0035
O ×1 at 0.2350 0.4376 0.8065
O ×1 at 0.7612 0.5804 0.2262
O ×1 at 0.6850 0.3700 0.7795
O ×1 at 0.3012 0.6300 0.1974
O ×1 at 0.0916 0.2935 0.2704
O ×1 at 0.0085 0.9539 0.2683
O ×1 at 0.9284 0.6980 0.7344
O ×1 at 0.9867 0.0392 0.7337
O ×1 at 0.9362 0.2678 0.5161
O ×1 at 0.0795 0.7364 0.4886
O ×1 at 0.4516 0.7058 0.6850
O ×1 at 0.5618 0.0273 0.2969
O ×1 at 0.5664 0.0051 0.4208
O ×1 at 0.4545 0.5629 0.5642
Volume 397.6 Å³ per formula unit, formation energy -5086 kJ/mol

---

### SrUSe2O10
Space group P-1 (No. 2), 28 atoms in the conventional cell
Cell: a = 7.351 Å, b = 8.166 Å, c = 9.121 Å, α = 105.74 °, β = 111.67 °, γ = 100.96 °
Sr ×2 at 0.7966 0.7679 0.9510
U ×2 at 0.8151 0.3201 0.5495
Se ×2 at 0.7372 0.9209 0.6290
Se ×2 at 0.3259 0.4291 0.7564
O ×2 at 0.7729 0.4978 0.6908
O ×2 at 0.8531 0.1415 0.4137
O ×2 at 0.6976 0.1240 0.6559
O ×2 at 0.1274 0.3252 0.7872
O ×2 at 0.1661 0.4948 0.6052
O ×2 at 0.4545 0.6245 0.9171
O ×2 at 0.5365 0.7959 0.6465
O ×2 at 0.9232 0.9646 0.8226
O ×2 at 0.5923 0.0175 0.0313
O ×2 at 0.9361 0.4314 0.9848
Volume 231.6 Å³ per formula unit, formation energy -2511 kJ/mol

## Relaxed crystal structures (±0.03 eV per atom)

Sr2V3Se5O18
Space group Pnma (No. 62), 112 atoms in the conventional cell
Cell: a = 16.739 Å, b = 10.599 Å, c = 9.042 Å
Sr ×4 at 0.2799 0.2500 0.3567; neighbours 8 O at 2.46–2.82 Å
Sr ×4 at 0.3101 0.7500 0.3939; neighbours 10 O at 2.52–3.38 Å
V ×8 at 0.3400 0.4927 0.0331; neighbours 6 O at 1.60–2.20 Å
V ×4 at 0.4778 0.2500 0.4789; neighbours 6 O at 1.61–2.09 Å
Se ×8 at 0.4524 0.5187 0.3187; neighbours 3 O at 1.70–1.72 Å
Se ×8 at 0.1843 0.5208 0.1808; neighbours 3 O at 1.67–1.74 Å
Se ×4 at 0.4376 0.7500 0.8989; neighbours 3 O at 1.65–1.72 Å
O ×8 at 0.3777 0.5855 0.2192; neighbours 1 Se at 1.70 Å, 1 V at 2.05 Å, 1 Sr at 2.61 Å
O ×8 at 0.4403 0.6144 0.4701; neighbours 1 Se at 1.72 Å, 1 V at 2.04 Å, 1 Sr at 2.70 Å
O ×8 at 0.4079 0.3848 0.3821; neighbours 1 Se at 1.70 Å, 1 V at 2.04 Å, 1 Sr at 2.58 Å
O ×8 at 0.2391 0.6200 0.0794; neighbours 1 Se at 1.67 Å, 1 V at 2.20 Å, 2 Sr at 2.46–3.38 Å
O ×8 at 0.2469 0.3943 0.1412; neighbours 1 Se at 1.74 Å, 1 V at 2.11 Å, 2 Sr at 2.54–2.87 Å
O ×8 at 0.2172 0.5668 0.3521; neighbours 1 Se at 1.71 Å, 1 V at 2.00 Å, 1 Sr at 2.52 Å
O ×8 at 0.3686 0.6301 0.8984; neighbours 1 Se at 1.72 Å, 1 V at 1.96 Å, 1 Sr at 2.82 Å
O ×4 at 0.4583 0.7500 0.7203; neighbours 1 Se at 1.65 Å, 1 V at 2.09 Å
O ×8 at 0.4130 0.3950 0.0425; neighbours 1 V at 1.60 Å
O ×4 at 0.4318 0.2500 0.6357; neighbours 1 V at 1.61 Å
Volume 401.1 Å³ per formula unit, formation energy -53.03 eV per formula unit

Sr4V2Se6O21
Space group Fdd2 (No. 43), 264 atoms in the conventional cell
Cell: a = 12.089 Å, b = 25.096 Å, c = 12.719 Å
Sr ×16 at 0.1222 0.6212 0.5925; neighbours 10 O at 2.53–3.32 Å
Sr ×16 at 0.3607 0.4650 0.8213; neighbours 9 O at 2.48–3.04 Å
V ×16 at 0.6441 0.6200 0.5644; neighbours 5 O at 1.63–2.01 Å
Se ×16 at 0.6096 0.5491 0.3460; neighbours 3 O at 1.66–1.72 Å
Se ×16 at 0.4013 0.5612 0.6106; neighbours 3 O at 1.69–1.71 Å
Se ×16 at 0.8789 0.5252 0.5650; neighbours 3 O at 1.66–1.81 Å
O ×16 at 0.6936 0.5846 0.6610; neighbours 1 V at 1.63 Å, 1 Sr at 2.48 Å
O ×16 at 0.5794 0.6716 0.6132; neighbours 1 V at 1.64 Å, 1 Sr at 2.60 Å
O ×16 at 0.5161 0.5753 0.5375; neighbours 1 Se at 1.71 Å, 1 V at 1.94 Å
O ×16 at 0.6823 0.5946 0.4202; neighbours 1 Se at 1.72 Å, 1 V at 2.00 Å, 1 Sr at 2.64 Å
O ×16 at 0.5339 0.5929 0.2716; neighbours 1 Se at 1.72 Å, 1 V at 2.01 Å, 1 Sr at 2.61 Å
O ×16 at 0.7105 0.5348 0.2616; neighbours 1 Se at 1.66 Å, 3 Sr at 2.63–3.23 Å
O ×16 at 0.8255 0.4691 0.5182; neighbours 1 Se at 1.66 Å, 2 Sr at 2.53 Å
O ×16 at 0.4358 0.5521 0.9577; neighbours 1 Se at 1.67 Å, 4 Sr at 2.54–3.32 Å
O ×8 at 0.5000 0.5000 0.1320; neighbours 2 Se at 1.81 Å
O ×16 at 0.4524 0.5524 0.7335; neighbours 1 Se at 1.69 Å, 3 Sr at 2.56–2.70 Å
O ×16 at 0.3379 0.6205 0.6293; neighbours 1 Se at 1.69 Å, 3 Sr at 2.56–2.75 Å
Volume 482.3 Å³ per formula unit, formation energy -65.40 eV per formula unit

SrZnSe4O12
Space group C2 (No. 5), 36 atoms in the conventional cell
Cell: a = 6.987 Å, b = 8.628 Å, c = 10.072 Å, β = 104.28 °
Sr ×2 at 0.5000 0.9874 0.0000; neighbours 6 O at 2.45–2.55 Å
Zn ×2 at 0.5000 0.5545 0.5000; neighbours 4 O at 1.90–2.05 Å
Se ×4 at 0.2854 0.2748 0.3193; neighbours 3 O at 1.61–2.04 Å
Se ×4 at 0.6996 0.7943 0.7440; neighbours 4 O at 1.61–1.74 Å
O ×4 at 0.3572 0.9635 0.2090; neighbours 1 Se at 1.61 Å, 1 Sr at 2.55 Å
O ×4 at 0.7190 0.7913 0.1547; neighbours 1 Se at 1.61 Å, 1 Sr at 2.54 Å
O ×4 at 0.5196 0.7170 0.3557; neighbours 2 Se at 1.74–2.04 Å, 1 Zn at 2.05 Å
O ×4 at 0.6574 0.3012 0.3600; neighbours 1 Se at 1.62 Å
O ×4 at 0.7848 0.9552 0.3763; neighbours 1 Se at 1.66 Å, 1 Zn at 1.90 Å
O ×4 at 0.2706 0.1832 0.8750; neighbours 1 Se at 1.61 Å, 1 Sr at 2.45 Å
Volume 294.2 Å³ per formula unit, formation energy -22.12 eV per formula unit

SrZnSe2O6
Space group P2_1/c (No. 14), 40 atoms in the conventional cell
Cell: a = 4.450 Å, b = 14.771 Å, c = 10.001 Å, β = 111.62 °
Sr ×4 at 0.2132 0.1169 0.4597; neighbours 9 O at 2.46–2.97 Å
Zn ×4 at 0.9869 0.8502 0.2233; neighbours 4 O at 1.94–2.03 Å
Se ×4 at 0.8721 0.3040 0.5655; neighbours 3 O at 1.66–1.72 Å
Se ×4 at 0.5362 0.0024 0.7807; neighbours 3 O at 1.69–1.71 Å
O ×4 at 0.2223 0.8082 0.4256; neighbours 1 Se at 1.72 Å, 1 Zn at 2.00 Å, 2 Sr at 2.59–2.82 Å
O ×4 at 0.1567 0.1877 0.2286; neighbours 1 Se at 1.66 Å, 1 Sr at 2.46 Å
O ×4 at 0.0875 0.9842 0.2215; neighbours 1 Se at 1.69 Å, 1 Zn at 2.03 Å, 1 Sr at 2.97 Å
O ×4 at 0.9050 0.7906 0.0401; neighbours 1 Se at 1.71 Å, 1 Zn at 1.94 Å, 1 Sr at 2.62 Å
O ×4 at 0.3376 0.5354 0.1113; neighbours 1 Se at 1.69 Å, 3 Sr at 2.58–2.65 Å
O ×4 at 0.4346 0.3854 0.2588; neighbours 1 Se at 1.71 Å, 1 Zn at 2.02 Å, 1 Sr at 2.78 Å
Volume 152.8 Å³ per formula unit, formation energy -17.63 eV per formula unit

Tb2SeO2
Space group I4/mmm (No. 139), 10 atoms in the conventional cell
Cell: a = 3.810 Å, c = 11.986 Å
Tb ×4 at 0.5000 0.5000 0.8463; neighbours 4 O at 2.23 Å, 4 Se at 3.26 Å
Se ×2 at 0.5000 0.5000 0.5000; neighbours 8 Tb at 3.26 Å
O ×4 at 0.0000 0.5000 0.7500; neighbours 4 Tb at 2.23 Å
Volume 87.0 Å³ per formula unit, formation energy -16.90 eV per formula unit
Same arrangement of atoms: Y2TeO2

Tb2Se3O20
Space group C2/c (No. 15), 100 atoms in the conventional cell
Cell: a = 11.820 Å, b = 5.883 Å, c = 22.578 Å, β = 100.35 °
Tb ×8 at 0.1177 0.0015 0.3973; neighbours 7 O at 2.21–3.09 Å
Se ×8 at 0.6799 0.5072 0.0674; neighbours 4 O at 1.62 Å
Se ×4 at 0.0000 0.0257 0.2500; neighbours 4 O at 1.61–1.72 Å
O ×8 at 0.7084 0.0567 0.2418; neighbours 1 O at 1.21 Å
O ×8 at 0.6851 0.1277 0.1910; neighbours 1 O at 1.21 Å
O ×8 at 0.7478 0.7193 0.1039; neighbours 1 Se at 1.63 Å, 1 Tb at 2.30 Å
O ×8 at 0.1394 0.0761 0.9972; neighbours 1 Se at 1.62 Å, 1 Tb at 2.27 Å
O ×8 at 0.0655 0.1980 0.2047; neighbours 1 O at 1.47 Å, 1 Se at 1.72 Å, 1 Tb at 3.09 Å
O ×8 at 0.5679 0.4369 0.0958; neighbours 1 Se at 1.62 Å, 1 Tb at 2.26 Å
O ×8 at 0.7353 0.7864 0.4278; neighbours 1 Se at 1.63 Å, 1 Tb at 2.21 Å
O ×8 at 0.9857 0.4674 0.0229; neighbours 1 O at 1.21 Å
O ×8 at 0.0344 0.2864 0.3376; neighbours 1 O at 1.47 Å, 1 Tb at 2.26 Å
O ×8 at 0.0926 0.8785 0.2954; neighbours 1 Se at 1.61 Å, 1 Tb at 2.38 Å
Volume 386.2 Å³ per formula unit, formation energy -26.51 eV per formula unit

Tb2Se2O7
Space group P4_2/ncm (No. 138), 44 atoms in the conventional cell, origin choice 2
Cell: a = 10.584 Å, c = 5.198 Å
Tb ×8 at 0.3726 0.6274 0.5000; neighbours 8 O at 2.25–2.53 Å
Se ×8 at 0.8717 0.8717 0.9631; neighbours 3 O at 1.70 Å
O ×16 at 0.0008 0.6799 0.6265; neighbours 1 Se at 1.70 Å, 2 Tb at 2.42–2.53 Å
O ×4 at 0.2500 0.7500 0.2500; neighbours 4 Tb at 2.25 Å
O ×8 at 0.0642 0.0642 0.3067; neighbours 1 Se at 1.70 Å, 2 Tb at 2.36 Å
Volume 145.6 Å³ per formula unit, formation energy -26.62 eV per formula unit

TbVSe2O8
Space group P-1 (No. 2), 48 atoms in the conventional cell
Cell: a = 6.636 Å, b = 7.064 Å, c = 13.252 Å, α = 89.00 °, β = 88.88 °, γ = 89.95 °
Tb ×2 at 0.6290 0.2463 0.1361; neighbours 9 O at 2.26–2.68 Å
Tb ×2 at 0.0753 0.2522 0.9324; neighbours 9 O at 2.24–2.61 Å
V ×2 at 0.3593 0.4649 0.3918; neighbours 6 O at 1.63–2.35 Å
V ×2 at 0.6136 0.0174 0.6154; neighbours 6 O at 1.64–2.30 Å
Se ×2 at 0.9615 0.7557 0.3487; neighbours 3 O at 1.66–1.72 Å
Se ×2 at 0.5465 0.2517 0.8611; neighbours 3 O at 1.71 Å
Se ×2 at 0.7976 0.2540 0.4102; neighbours 3 O at 1.66–1.74 Å
Se ×2 at 0.1100 0.2454 0.1617; neighbours 3 O at 1.69–1.72 Å
O ×2 at 0.0273 0.7464 0.2273; neighbours 1 Se at 1.66 Å, 1 Tb at 2.24 Å
O ×2 at 0.0896 0.5670 0.3982; neighbours 1 Se at 1.71 Å, 1 V at 1.93 Å
O ×2 at 0.9032 0.0539 0.6112; neighbours 1 Se at 1.72 Å, 1 V at 1.94 Å
O ×2 at 0.7086 0.2523 0.9594; neighbours 1 Se at 1.71 Å, 2 Tb at 2.39–2.45 Å
O ×2 at 0.3789 0.4266 0.8902; neighbours 1 Se at 1.71 Å, 2 Tb at 2.33–2.41 Å
O ×2 at 0.6226 0.9213 0.1056; neighbours 1 Se at 1.71 Å, 2 Tb at 2.34–2.40 Å
O ×2 at 0.7915 0.2531 0.2850; neighbours 1 Se at 1.66 Å, 1 Tb at 2.27 Å
O ×2 at 0.6403 0.4422 0.4387; neighbours 1 Se at 1.73 Å, 2 V at 1.98–2.35 Å
O ×2 at 0.3567 0.9363 0.5567; neighbours 1 Se at 1.74 Å, 2 V at 1.98–2.30 Å
O ×2 at 0.3085 0.2485 0.0804; neighbours 1 Se at 1.69 Å, 2 Tb at 2.26–2.52 Å
O ×2 at 0.9743 0.4183 0.1005; neighbours 1 Se at 1.72 Å, 3 Tb at 2.38–2.63 Å
O ×2 at 0.0265 0.9224 0.8999; neighbours 1 Se at 1.72 Å, 3 Tb at 2.40–2.62 Å
O ×2 at 0.4043 0.4327 0.2720; neighbours 1 V at 1.63 Å, 1 Tb at 2.68 Å
O ×2 at 0.5731 0.9390 0.7312; neighbours 1 V at 1.64 Å, 1 Tb at 2.54 Å
O ×2 at 0.2931 0.2494 0.4327; neighbours 2 V at 1.66–2.09 Å
O ×2 at 0.4372 0.7532 0.3783; neighbours 2 V at 1.66–2.11 Å
Volume 155.3 Å³ per formula unit, formation energy -24.50 eV per formula unit